Relaxed crystal structures (computed, ±1.2 kcal/mol per atom)

### AlH12O5F5
Space group Pc (No. 7), 46 atoms in the conventional cell
Cell: a = 7.819 Å, b = 3.646 Å, c = 13.633 Å, β = 107.84 °
Al ×2 at 0.0031 0.0191 0.7502; neighbours 6 F at 1.77–1.83 Å
H ×2 at 0.8352 0.7587 0.4055; neighbours 1 O at 0.98 Å
H ×2 at 0.1631 0.7752 0.0972; neighbours 1 O at 0.99 Å
H ×2 at 0.3383 0.2192 0.8967; neighbours 1 O at 1.00 Å
H ×2 at 0.6542 0.2139 0.5964; neighbours 1 O at 0.98 Å
H ×2 at 0.4803 0.4625 0.8543; neighbours 1 O at 1.01 Å
H ×2 at 0.5175 0.4380 0.6351; neighbours 1 O at 0.97 Å
H ×2 at 0.6131 0.8060 0.7721; neighbours 1 O at 0.98 Å
H ×2 at 0.4002 0.8204 0.7330; neighbours 1 O at 0.98 Å
H ×2 at 0.8367 0.7814 0.5223; neighbours 1 O at 0.98 Å
H ×2 at 0.1621 0.8016 0.9784; neighbours 1 O at 0.99 Å
H ×2 at 0.4933 0.4756 0.9821; neighbours 1 O at 1.05 Å
H ×2 at 0.0038 0.5232 0.0021; neighbours 1 O at 1.13 Å
O ×2 at 0.4624 0.3218 0.9141; neighbours 3 H at 1.00–1.05 Å
O ×2 at 0.5315 0.3106 0.5753; neighbours 2 H at 0.97 Å
O ×2 at 0.5039 0.6572 0.7560; neighbours 2 H at 0.98 Å
O ×2 at 0.8474 0.6137 0.4681; neighbours 2 H at 0.98 Å
O ×2 at 0.1444 0.6371 0.0319; neighbours 3 H at 0.99–1.13 Å
F ×2 at 0.0075 0.5212 0.7522; neighbours 2 Al at 1.82 Å
F ×2 at 0.8188 0.0193 0.8016; neighbours 1 Al at 1.78 Å
F ×2 at 0.1928 0.0263 0.7012; neighbours 1 Al at 1.80 Å
F ×2 at 0.1609 0.0263 0.8792; neighbours 1 Al at 1.81 Å
F ×2 at 0.8533 0.0251 0.6227; neighbours 1 Al at 1.77 Å
Volume 185.0 Å³ per formula unit, formation energy -915 kcal/mol

---

### TaMnSi
Space group Ima2 (No. 46), 36 atoms in the conventional cell
Cell: a = 6.983 Å, b = 11.005 Å, c = 6.390 Å
Ta ×4 at 0.7500 0.7000 0.7942; neighbours 5 Si at 2.59–2.74 Å, 6 Mn at 2.73–2.82 Å, 6 Ta at 3.31–3.50 Å
Ta ×4 at 0.2500 0.7854 0.2810; neighbours 6 Si at 2.58–3.44 Å, 6 Mn at 2.81–3.07 Å, 6 Ta at 3.23–3.50 Å
Ta ×4 at 0.2500 0.9982 0.9101; neighbours 5 Si at 2.59–2.62 Å, 6 Mn at 2.79–2.98 Å, 6 Ta at 3.23–3.49 Å
Mn ×8 at 0.9749 0.8766 0.6206; neighbours 4 Si at 2.34–2.45 Å, 3 Mn at 2.73–3.14 Å, 6 Ta at 2.73–3.07 Å
Mn ×4 at 0.0000 0.5000 0.7514; neighbours 4 Si at 2.37–2.46 Å, 4 Mn at 2.73–3.49 Å, 6 Ta at 2.79–2.94 Å
Si ×8 at 0.9958 0.6670 0.4960; neighbours 3 Mn at 2.44 Å, 6 Ta at 2.59 Å
Si ×4 at 0.2500 0.9818 0.5011; neighbours 6 Mn at 2.34–2.37 Å, 4 Ta at 2.58–3.44 Å
Volume 40.9 Å³ per formula unit, formation energy -40 kcal/mol

---

### Na24Zn10Nb2Si9S9O72
Space group P1 (No. 1), 126 atoms in the conventional cell
Cell: a = 8.847 Å, b = 9.046 Å, c = 21.880 Å, α = 89.37 °, β = 87.31 °, γ = 61.22 °
Na: neighbours 6 to 8 O at 2.21–3.04 Å
Nb: neighbours 6 O at 1.84–2.28 Å
Zn: neighbours 4 to 5 O at 1.84–2.34 Å
Si: neighbours 4 O at 1.58–1.72 Å
S: neighbours 4 O at 1.45–1.51 Å
O: neighbours 0 to 1 Si at 1.58–1.72 Å, 0 to 1 Zn at 1.84–2.34 Å, 1 to 4 Na at 2.21–3.04 Å, 0 to 1 S at 1.45–1.51 Å, 0 to 1 Nb at 1.84–2.28 Å
Volume 1532.9 Å³ per formula unit, formation energy -6531 kcal/mol